Crystal structures (calculated, machine-learned potential, ±0.7 kcal/mol per atom)

Mg6ZnBiO8
Space group Cm (No. 8), 32 atoms in the conventional cell
Cell: a = 22.282 Å, b = 4.145 Å, c = 4.145 Å, β = 90.29 °
Mg ×2; neighbours 6 O at 2.07–2.21 Å
Mg ×2; neighbours 5 O at 1.97–2.09 Å
Mg ×2; neighbours 5 O at 2.07–2.11 Å
Mg ×2; neighbours 6 O at 2.07–2.32 Å
Mg ×2; neighbours 5 O at 2.07–2.13 Å
Mg ×2; neighbours 6 O at 2.07–2.33 Å
Zn ×2; neighbours 6 O at 2.07–2.18 Å
Bi ×2; neighbours 4 O at 2.29 Å
O ×2; neighbours 4 Mg at 2.07 Å, 1 Zn at 2.18 Å
O ×2; neighbours 4 Mg at 2.07 Å, 1 Zn at 2.10 Å
O ×2; neighbours 5 Mg at 2.07 Å
O ×2; neighbours 6 Mg at 1.97–2.21 Å
O ×2; neighbours 2 Zn at 2.07 Å, 4 Mg at 2.07–2.11 Å
O ×2; neighbours 3 Mg at 2.09–2.32 Å, 2 Bi at 2.29 Å
O ×2; neighbours 2 Zn at 2.07 Å, 4 Mg at 2.07–2.13 Å
O ×2; neighbours 3 Mg at 2.09–2.33 Å, 2 Bi at 2.30 Å
Volume 191.4 Å³ per formula unit, formation energy -914 kcal/mol

KNb4AsO13
Space group Cmc2_1 (No. 36), 76 atoms in the conventional cell
Cell: a = 10.437 Å, b = 10.315 Å, c = 9.994 Å
K ×4; neighbours 8 O at 2.75–3.23 Å
Nb ×8; neighbours 6 O at 1.82–2.14 Å
Nb ×8; neighbours 6 O at 1.79–2.24 Å
As ×4; neighbours 4 O at 1.67–1.70 Å
O ×8; neighbours 1 As at 1.67 Å, 1 Nb at 2.13 Å, 1 K at 2.95 Å
O ×8; neighbours 2 Nb at 1.79–2.14 Å, 1 K at 2.87 Å
O ×8; neighbours 2 Nb at 1.81–2.08 Å, 1 K at 2.75 Å
O ×4; neighbours 2 Nb at 1.92 Å, 2 K at 2.96–3.23 Å
O ×8; neighbours 2 Nb at 1.87–1.95 Å
O ×8; neighbours 2 Nb at 1.82–2.03 Å
O ×4; neighbours 1 As at 1.70 Å, 2 Nb at 2.24 Å
O ×4; neighbours 1 As at 1.70 Å, 2 Nb at 2.24 Å
Volume 269.0 Å³ per formula unit, formation energy -1137 kcal/mol

Li12Fe3VC4P4O28
Space group Pm (No. 6), 52 atoms in the conventional cell
Cell: a = 8.420 Å, b = 6.370 Å, c = 9.811 Å, β = 96.69 °
Li ×1; neighbours 4 O at 1.87–2.10 Å
Li ×1; neighbours 4 O at 1.86–2.09 Å
Li ×2; neighbours 5 O at 2.10–2.18 Å
Li ×2; neighbours 5 O at 2.11–2.17 Å
Li ×2; neighbours 5 O at 2.09–2.19 Å
Li ×2; neighbours 5 O at 2.10–2.17 Å
Li ×1; neighbours 4 O at 1.85–2.10 Å
Li ×1; neighbours 4 O at 1.86–2.07 Å
V ×1; neighbours 6 O at 2.03–2.19 Å
Fe ×1; neighbours 6 O at 2.01–2.26 Å
Fe ×1; neighbours 6 O at 2.01–2.26 Å
Fe ×1; neighbours 6 O at 2.01–2.26 Å
P ×1; neighbours 4 O at 1.52–1.54 Å
P ×1; neighbours 4 O at 1.52–1.54 Å
P ×1; neighbours 4 O at 1.52–1.54 Å
P ×1; neighbours 4 O at 1.52–1.55 Å
C ×1; neighbours 3 O at 1.28–1.29 Å
C ×1; neighbours 3 O at 1.28–1.29 Å
C ×1; neighbours 3 O at 1.28–1.29 Å
C ×1; neighbours 3 O at 1.28–1.29 Å
O ×1; neighbours 1 C at 1.28 Å, 1 Li at 1.86 Å, 1 Fe at 2.26 Å
O ×1; neighbours 1 C at 1.28 Å, 3 Li at 1.95–2.10 Å
O ×1; neighbours 1 C at 1.28 Å, 1 Li at 1.85 Å, 1 Fe at 2.26 Å
O ×1; neighbours 1 C at 1.29 Å, 2 Li at 2.15 Å, 1 Fe at 2.19 Å
O ×1; neighbours 1 C at 1.28 Å, 3 Li at 1.96–2.12 Å
O ×1; neighbours 1 C at 1.29 Å, 2 Li at 2.14 Å, 1 Fe at 2.19 Å
O ×2; neighbours 1 P at 1.54 Å, 1 Fe at 2.01 Å, 2 Li at 2.10 Å
O ×2; neighbours 1 P at 1.54 Å, 1 Fe at 2.01 Å, 2 Li at 2.09–2.12 Å
O ×1; neighbours 1 P at 1.52 Å, 1 Fe at 2.13 Å, 2 Li at 2.17 Å
O ×1; neighbours 1 P at 1.54 Å, 1 Fe at 2.14 Å, 2 Li at 2.18 Å
O ×1; neighbours 1 P at 1.52 Å, 1 Fe at 2.12 Å, 2 Li at 2.15 Å
O ×1; neighbours 1 P at 1.54 Å, 1 V at 2.17 Å, 2 Li at 2.17 Å
O ×1; neighbours 1 P at 1.54 Å, 1 Fe at 2.15 Å, 2 Li at 2.15 Å
O ×1; neighbours 1 P at 1.52 Å, 1 V at 2.11 Å, 2 Li at 2.19 Å
O ×1; neighbours 1 P at 1.55 Å, 1 Fe at 2.14 Å, 2 Li at 2.15 Å
O ×1; neighbours 1 P at 1.52 Å, 1 Fe at 2.13 Å, 2 Li at 2.17 Å
O ×2; neighbours 1 P at 1.54 Å, 1 Fe at 2.01 Å, 2 Li at 2.10 Å
O ×2; neighbours 1 P at 1.54 Å, 1 V at 2.03 Å, 2 Li at 2.07–2.10 Å
O ×1; neighbours 1 C at 1.29 Å, 2 Li at 2.17 Å, 1 Fe at 2.19 Å
O ×1; neighbours 1 C at 1.28 Å, 3 Li at 1.95–2.09 Å
O ×1; neighbours 1 C at 1.29 Å, 2 Li at 2.16 Å, 1 V at 2.17 Å
O ×1; neighbours 1 C at 1.28 Å, 1 Li at 1.86 Å, 1 Fe at 2.26 Å
O ×1; neighbours 1 C at 1.28 Å, 3 Li at 1.96–2.10 Å
O ×1; neighbours 1 C at 1.28 Å, 1 Li at 1.87 Å, 1 V at 2.19 Å
Volume 522.6 Å³ per formula unit, formation energy -2698 kcal/mol

---

Crystal structures (±1.2 kcal/mol per atom)

Na4S2O5
Space group P1 (No. 1), 11 atoms in the conventional cell
Cell: a = 5.272 Å, b = 5.322 Å, c = 6.047 Å, α = 85.48 °, β = 86.92 °, γ = 62.36 °
Na ×1 at 0.6728 0.6597 0.3643; neighbours 7 O at 2.37–3.00 Å
Na ×1 at 0.0025 0.0198 0.0312; neighbours 5 O at 2.26–2.55 Å
Na ×1 at 0.0023 0.0105 0.5361; neighbours 5 O at 2.24–2.34 Å
Na ×1 at 0.3415 0.3463 0.6966; neighbours 5 O at 2.34–2.86 Å
S ×1 at 0.6851 0.6865 0.8556; neighbours 2 O at 1.59 Å
S ×1 at 0.3369 0.3565 0.1983; neighbours 3 O at 1.51–1.53 Å
O ×1 at 0.7779 0.3942 0.7411; neighbours 1 S at 1.60 Å, 5 Na at 2.26–2.86 Å
O ×1 at 0.3734 0.8938 0.7645; neighbours 1 S at 1.59 Å, 4 Na at 2.27–2.85 Å
O ×1 at 0.1173 0.2574 0.2673; neighbours 1 S at 1.51 Å, 3 Na at 2.24–2.41 Å
O ×1 at 0.6163 0.1348 0.3019; neighbours 1 S at 1.52 Å, 5 Na at 2.34–3.00 Å
O ×1 at 0.2468 0.6205 0.3291; neighbours 1 S at 1.53 Å, 5 Na at 2.30–2.93 Å
Volume 149.8 Å³ per formula unit, formation energy -432 kcal/mol

Mg14CeTi
Space group Amm2 (No. 38), 32 atoms in the conventional cell
Cell: a = 10.359 Å, b = 6.228 Å, c = 11.485 Å
Ce ×2 at 0.5000 0.0000 0.6800; neighbours 2 Ti at 3.12 Å, 14 Mg at 3.23–4.29 Å
Mg ×2 at 0.0000 0.5000 0.6685; neighbours 12 Mg at 3.11–3.28 Å
Mg ×2 at 0.0000 0.0000 0.6674; neighbours 12 Mg at 3.11–3.28 Å
Mg ×4 at 0.5000 0.7493 0.4270; neighbours 8 Mg at 3.11–3.29 Å, 2 Ti at 3.11–3.42 Å, 2 Ce at 3.23–3.30 Å
Mg ×4 at 0.0000 0.7534 0.4181; neighbours 12 Mg at 3.07–3.31 Å
Mg ×8 at 0.2478 0.7475 0.5796; neighbours 10 Mg at 3.08–3.34 Å, 1 Ti at 3.18 Å, 1 Ce at 3.26 Å
Mg ×4 at 0.2628 0.0000 0.3230; neighbours 1 Ti at 3.07 Å, 11 Mg at 3.13–3.34 Å, 2 Ce at 4.29 Å
Mg ×4 at 0.2393 0.5000 0.3337; neighbours 11 Mg at 3.09–3.32 Å, 1 Ce at 3.23 Å
Ti ×2 at 0.5000 0.5000 0.6620; neighbours 10 Mg at 3.07–3.42 Å, 2 Ce at 3.12 Å
Volume 370.5 Å³ per formula unit, formation energy 21 kcal/mol

PrBi
Space group Fm-3m (No. 225), 8 atoms in the conventional cell
Cell: a = 6.425 Å
Pr ×4 at 0.0000 0.0000 0.0000; neighbours 6 Bi at 3.21 Å, 12 Pr at 4.54 Å
Bi ×4 at 0.5000 0.5000 0.5000; neighbours 6 Pr at 3.21 Å
Volume 66.3 Å³ per formula unit, formation energy -57 kcal/mol